# Relaxed crystal structure (calculated, ±5 kJ/mol per atom)

Li2AuCd
Space group Fm-3m (No. 225), 16 atoms in the conventional cell
Cell: a = 6.282 Å
Li ×8; neighbours 4 Cd at 2.72 Å, 4 Au at 2.72 Å, 6 Li at 3.14 Å
Cd ×4; neighbours 8 Li at 2.72 Å, 6 Au at 3.14 Å
Au ×4; neighbours 8 Li at 2.72 Å, 6 Cd at 3.14 Å
Volume 62.0 Å³ per formula unit, formation energy -134 kJ/mol
Same arrangement of atoms: LuPd2Bi, Ta2CrRu, ScPd2Sn, TiFe2Sn